Relaxed crystal structure (computed, machine-learned potential, ±0.03 eV/atom)

### LiMnP2O7
Space group P2_1/c (No. 14), 44 atoms in the conventional cell
Cell: a = 6.803 Å, b = 8.070 Å, c = 8.997 Å, β = 112.01 °
Li ×4; neighbours 5 O at 1.90–2.22 Å
Mn ×4; neighbours 6 O at 1.87–2.37 Å
P ×4; neighbours 4 O at 1.51–1.58 Å
P ×4; neighbours 4 O at 1.48–1.58 Å
O ×4; neighbours 1 P at 1.51 Å, 1 Li at 2.13 Å, 1 Mn at 2.16 Å
O ×4; neighbours 1 P at 1.51 Å, 1 Mn at 1.87 Å
O ×4; neighbours 1 P at 1.52 Å, 1 Mn at 1.94 Å, 1 Li at 2.07 Å
O ×4; neighbours 2 P at 1.58 Å
O ×4; neighbours 1 P at 1.54 Å, 1 Mn at 1.90 Å, 1 Li at 2.07 Å
O ×4; neighbours 1 P at 1.48 Å, 2 Li at 1.90–2.22 Å
O ×4; neighbours 1 P at 1.54 Å, 2 Mn at 1.95–2.37 Å
Volume 114.5 Å³ per formula unit, formation energy -2.457 eV/atom